Crystal structure (computed, machine-learned potential, ±3 kJ/mol per atom)

### Rb2PO3F
Space group Pnma (No. 62), 28 atoms in the conventional cell
Cell: a = 7.822 Å, b = 6.083 Å, c = 10.415 Å
Rb ×4 at 0.6716 0.7500 0.9213; neighbours 1 F at 2.83 Å, 9 O at 3.06–3.48 Å
Rb ×4 at 0.5060 0.7500 0.2826; neighbours 6 O at 2.80–2.94 Å, 3 F at 2.94–3.45 Å
P ×4 at 0.7398 0.7500 0.5849; neighbours 3 O at 1.50 Å, 1 F at 1.63 Å
O ×4 at 0.1909 0.2500 0.5501; neighbours 1 P at 1.51 Å, 5 Rb at 2.87–3.14 Å
O ×8 at 0.2288 0.4586 0.3414; neighbours 1 P at 1.50 Å, 5 Rb at 2.80–3.48 Å
F ×4 at 0.9669 0.2500 0.0642; neighbours 1 P at 1.63 Å, 4 Rb at 2.83–3.45 Å
Volume 123.9 Å³ per formula unit, formation energy -1819 kJ/mol